Crystal structures (computed, from a machine-learned potential, ±0.03 eV/atom)

### Li9Mn7O16
Space group P2/m (No. 10), 32 atoms in the conventional cell
Cell: a = 5.226 Å, b = 5.620 Å, c = 9.562 Å, β = 96.41 °
Li ×4 at 0.2435 0.2542 0.7499; neighbours 6 O at 2.07–2.46 Å
Li ×2 at 0.7461 0.5000 0.7628; neighbours 6 O at 2.02–2.18 Å
Li ×2 at 0.7601 0.0000 0.7575; neighbours 6 O at 2.00–2.21 Å
Li ×1 at 0.5000 0.5000 0.0000; neighbours 6 O at 2.00–2.24 Å
Mn ×1 at 0.5000 0.0000 0.0000; neighbours 6 O at 1.93–2.21 Å
Mn ×2 at 0.0000 0.7481 0.0000; neighbours 6 O at 1.90–1.94 Å, 1 Mn at 2.79 Å
Mn ×1 at 0.0000 0.0000 0.5000; neighbours 6 O at 1.92–2.23 Å, 2 Mn at 2.81 Å
Mn ×2 at 0.5000 0.2498 0.5000; neighbours 6 O at 1.92–2.22 Å, 2 Mn at 2.81 Å
Mn ×1 at 0.0000 0.5000 0.5000; neighbours 6 O at 1.92–2.24 Å, 2 Mn at 2.81 Å
O ×4 at 0.6623 0.2405 0.8965; neighbours 2 Mn at 1.93 Å, 4 Li at 2.00–2.46 Å
O ×4 at 0.1074 0.2501 0.3834; neighbours 3 Mn at 1.92–2.22 Å, 3 Li at 2.11–2.18 Å
O ×2 at 0.1029 0.5000 0.8840; neighbours 2 Mn at 1.90 Å, 4 Li at 2.07–2.24 Å
O ×2 at 0.6057 0.5000 0.3808; neighbours 3 Mn at 1.93–2.24 Å, 3 Li at 2.08–2.17 Å
O ×2 at 0.1115 0.0000 0.8828; neighbours 3 Mn at 1.94–2.21 Å, 3 Li at 2.08 Å
O ×2 at 0.6062 0.0000 0.3816; neighbours 3 Mn at 1.92–2.23 Å, 3 Li at 2.11–2.21 Å
Volume 279.1 Å³ per formula unit, formation energy -2.183 eV/atom

### Li7Mn5O12
Space group P1 (No. 1), 24 atoms in the conventional cell
Cell: a = 2.825 Å, b = 3.050 Å, c = 27.901 Å, α = 92.31 °, β = 90.01 °, γ = 117.59 °
Li ×1 at 0.0063 0.5313 0.9299; neighbours 6 O at 2.01–2.24 Å
Li ×1 at 0.3852 0.2980 0.7577; neighbours 6 O at 2.09–2.27 Å
Li ×1 at 0.7689 0.0644 0.5860; neighbours 6 O at 2.09–2.27 Å
Li ×1 at 0.1559 0.8322 0.4143; neighbours 6 O at 2.09–2.27 Å
Li ×1 at 0.5417 0.5985 0.2426; neighbours 6 O at 2.10–2.27 Å
Li ×1 at 0.0182 0.5522 0.0663; neighbours 5 O at 2.03–2.10 Å
Li ×1 at 0.3554 0.2283 0.9976; neighbours 6 O at 1.85–1.91 Å
Mn ×1 at 0.2318 0.9784 0.1569; neighbours 6 O at 1.93–2.30 Å
Mn ×1 at 0.6940 0.9112 0.8438; neighbours 6 O at 1.92–2.29 Å
Mn ×1 at 0.0749 0.6785 0.6721; neighbours 6 O at 1.92–2.29 Å
Mn ×1 at 0.4611 0.4465 0.5004; neighbours 6 O at 1.92–2.29 Å
Mn ×1 at 0.8479 0.2127 0.3287; neighbours 6 O at 1.93–2.29 Å
O ×1 at 0.0532 0.6301 0.8044; neighbours 3 Mn at 1.92–2.28 Å, 3 Li at 2.09–2.27 Å
O ×1 at 0.4348 0.3984 0.6326; neighbours 3 Mn at 1.92–2.28 Å, 3 Li at 2.09–2.27 Å
O ×1 at 0.8213 0.1665 0.4609; neighbours 3 Mn at 1.92–2.28 Å, 3 Li at 2.09–2.27 Å
O ×1 at 0.2077 0.9321 0.2892; neighbours 3 Mn at 1.93–2.28 Å, 3 Li at 2.10–2.27 Å
O ×1 at 0.5849 0.6847 0.1180; neighbours 3 Mn at 1.93–2.24 Å, 2 Li at 2.04 Å
O ×1 at 0.6750 0.8678 0.9711; neighbours 1 O at 1.53 Å, 6 Li at 1.85–2.17 Å
O ×1 at 0.6811 0.8791 0.0260; neighbours 1 O at 1.53 Å, 6 Li at 1.89–2.10 Å
O ×1 at 0.3325 0.1878 0.8837; neighbours 3 Mn at 1.93–2.29 Å, 3 Li at 2.10–2.24 Å
O ×1 at 0.7135 0.9556 0.7119; neighbours 3 Mn at 1.93–2.29 Å, 3 Li at 2.09–2.23 Å
O ×1 at 0.0998 0.7242 0.5402; neighbours 3 Mn at 1.93–2.29 Å, 3 Li at 2.09–2.24 Å
O ×1 at 0.4866 0.4905 0.3685; neighbours 3 Mn at 1.93–2.29 Å, 3 Li at 2.09–2.24 Å
O ×1 at 0.8682 0.2511 0.1969; neighbours 3 Mn at 1.93–2.30 Å, 3 Li at 2.10–2.22 Å
Volume 212.8 Å³ per formula unit, formation energy -2.091 eV/atom

### Li3MnO3
Space group P4_2/mnm (No. 136), 28 atoms in the conventional cell
Cell: a = 8.957 Å, c = 3.448 Å
Li ×4 at 0.6748 0.6748 0.0000; neighbours 4 O at 1.91–1.96 Å
Li ×8 at 0.5941 0.8557 0.5000; neighbours 4 O at 1.87–2.28 Å
Mn ×4 at 0.1145 0.1145 0.0000; neighbours 4 O at 1.84–1.94 Å
O ×4 at 0.6013 0.6013 0.5000; neighbours 2 Mn at 1.94 Å, 4 Li at 1.96–2.28 Å
O ×8 at 0.6121 0.1800 0.5000; neighbours 1 Mn at 1.84 Å, 4 Li at 1.87–1.91 Å
Volume 69.2 Å³ per formula unit, formation energy -2.110 eV/atom
Same arrangement of atoms: Li3ZrO3, Li3AuO3, Li3CoO3, Li3FeO3

### Li9Mn7O16
Space group C2/m (No. 12), 64 atoms in the conventional cell
Cell: a = 15.003 Å, b = 2.810 Å, c = 13.331 Å, β = 95.06 °
Li ×4 at 0.4442 0.0000 0.7999; neighbours 6 O at 2.07–2.34 Å
Li ×4 at 0.1852 0.5000 0.5560; neighbours 6 O at 1.97–2.19 Å
Li ×4 at 0.3135 0.5000 0.9402; neighbours 6 O at 2.07–2.46 Å
Li ×4 at 0.4325 0.5000 0.3325; neighbours 6 O at 2.07–2.38 Å
Li ×2 at 0.5000 0.0000 0.5000; neighbours 6 O at 2.02–2.10 Å
Mn ×4 at 0.3822 0.5000 0.6107; neighbours 6 O at 1.78–2.14 Å, 2 Mn at 2.81 Å
Mn ×2 at 0.0000 0.0000 0.0000; neighbours 6 O at 1.93–2.26 Å, 2 Mn at 2.81 Å
Mn ×4 at 0.2559 0.0000 0.7404; neighbours 6 O at 1.92–2.28 Å, 2 Mn at 2.81 Å
Mn ×4 at 0.3719 0.0000 0.1304; neighbours 6 O at 1.92–2.29 Å, 2 Mn at 2.81 Å
O ×4 at 0.4641 0.0000 0.6484; neighbours 2 Mn at 1.90 Å, 4 Li at 2.07–2.10 Å
O ×4 at 0.0859 0.5000 0.0305; neighbours 3 Mn at 1.93–2.29 Å, 3 Li at 2.07–2.34 Å
O ×4 at 0.2045 0.5000 0.4100; neighbours 3 Mn at 1.92–2.14 Å, 3 Li at 1.99–2.19 Å
O ×4 at 0.3439 0.5000 0.7616; neighbours 3 Mn at 1.93–2.14 Å, 3 Li at 2.09–2.46 Å
O ×4 at 0.4573 0.5000 0.1586; neighbours 3 Mn at 1.92–2.26 Å, 3 Li at 2.08–2.38 Å
O ×4 at 0.0968 0.0000 0.5185; neighbours 1 Mn at 1.78 Å, 5 Li at 1.97–2.07 Å
O ×4 at 0.2145 0.0000 0.9011; neighbours 3 Mn at 1.93–2.28 Å, 3 Li at 2.08–2.19 Å
O ×4 at 0.3305 0.0000 0.2867; neighbours 3 Mn at 1.92–2.23 Å, 3 Li at 2.13 Å
Volume 279.9 Å³ per formula unit, formation energy -2.177 eV/atom

### Li7Mn5O12
Space group P1 (No. 1), 24 atoms in the conventional cell
Cell: a = 4.984 Å, b = 5.887 Å, c = 7.482 Å, α = 81.51 °, β = 77.28 °, γ = 76.45 °
Li ×1 at 0.5142 0.8139 0.1754; neighbours 5 O at 1.95–2.12 Å
Li ×1 at 0.5004 0.3333 0.1673; neighbours 6 O at 2.08–2.13 Å
Li ×1 at 0.0064 0.8287 0.6649; neighbours 6 O at 2.02–2.18 Å
Li ×1 at 0.4951 0.5084 0.5022; neighbours 6 O at 1.98–2.20 Å
Li ×1 at 0.4876 0.1860 0.8212; neighbours 5 O at 1.97–2.14 Å
Li ×1 at 0.4835 0.9966 0.5046; neighbours 6 O at 2.05–2.39 Å
Li ×1 at 0.5143 0.6681 0.8269; neighbours 6 O at 2.04–2.38 Å
Mn ×1 at 0.9970 0.5101 0.9971; neighbours 6 O at 1.88–1.99 Å
Mn ×1 at 0.9995 0.1581 0.3398; neighbours 6 O at 1.91–2.22 Å, 1 Mn at 2.79 Å
Mn ×1 at 0.9976 0.3331 0.6666; neighbours 6 O at 1.89–1.95 Å, 1 Mn at 2.79 Å
Mn ×1 at 0.9965 0.0034 0.9963; neighbours 6 O at 1.89–2.21 Å
Mn ×1 at 0.0067 0.6652 0.3374; neighbours 6 O at 1.86–2.22 Å
O ×1 at 0.2066 0.1948 0.0824; neighbours 3 Mn at 1.96–1.99 Å, 2 Li at 2.08–2.14 Å
O ×1 at 0.7737 0.5090 0.2382; neighbours 3 Mn at 1.90–2.22 Å, 3 Li at 2.01–2.15 Å
O ×1 at 0.2341 0.6542 0.0861; neighbours 3 Mn at 1.88–2.21 Å, 3 Li at 2.12 Å
O ×1 at 0.7657 0.0120 0.2423; neighbours 3 Mn at 1.91–2.22 Å, 3 Li at 2.08–2.15 Å
O ×1 at 0.2442 0.8210 0.4082; neighbours 2 Mn at 1.86–2.13 Å, 4 Li at 1.95–2.09 Å
O ×1 at 0.7837 0.8086 0.9299; neighbours 2 Mn at 1.89–1.91 Å, 3 Li at 2.02–2.06 Å
O ×1 at 0.2342 0.3141 0.4308; neighbours 3 Mn at 1.90–2.21 Å, 3 Li at 2.06–2.12 Å
O ×1 at 0.7642 0.3526 0.9055; neighbours 3 Mn at 1.91–2.20 Å, 3 Li at 2.06–2.11 Å
O ×1 at 0.2248 0.4918 0.7603; neighbours 2 Mn at 1.88–1.92 Å, 4 Li at 2.02–2.14 Å
O ×1 at 0.7700 0.1733 0.5806; neighbours 2 Mn at 1.89–1.91 Å, 4 Li at 2.03–2.20 Å
O ×1 at 0.2146 0.0332 0.7557; neighbours 2 Mn at 1.89–1.95 Å, 4 Li at 1.97–2.38 Å
O ×1 at 0.7853 0.6306 0.5801; neighbours 2 Mn at 1.92 Å, 4 Li at 1.98–2.39 Å
Volume 207.1 Å³ per formula unit, formation energy -2.179 eV/atom

### Li7Mn5O12
Space group P1 (No. 1), 24 atoms in the conventional cell
Cell: a = 2.919 Å, b = 6.346 Å, c = 11.810 Å, α = 76.34 °, β = 89.43 °, γ = 76.88 °
Li ×1 at 0.9642 0.9970 0.7380; neighbours 6 O at 1.98–2.29 Å
Li ×1 at 0.7321 0.6650 0.9205; neighbours 6 O at 2.02–2.48 Å
Li ×1 at 0.4150 0.3332 0.0794; neighbours 6 O at 2.05–2.45 Å
Li ×1 at 0.9721 0.0028 0.2646; neighbours 5 O at 1.95–2.08 Å
Li ×1 at 0.6269 0.6841 0.4167; neighbours 6 O at 2.07–2.18 Å
Li ×1 at 0.3010 0.3154 0.5839; neighbours 6 O at 2.06–2.19 Å
Li ×1 at 0.9663 0.0002 0.5002; neighbours 6 O at 2.03–2.09 Å
Mn ×1 at 0.3129 0.3246 0.3418; neighbours 6 O at 1.78–2.01 Å
Mn ×1 at 0.6211 0.6762 0.6581; neighbours 6 O at 1.78–2.01 Å
Mn ×1 at 0.3305 0.3288 0.8275; neighbours 6 O at 1.89–2.26 Å, 1 Mn at 2.80 Å
Mn ×1 at 0.0599 0.9990 0.9993; neighbours 6 O at 1.91–2.19 Å, 1 Mn at 2.80 Å
Mn ×1 at 0.6961 0.6726 0.1721; neighbours 6 O at 1.89–2.21 Å
O ×1 at 0.9101 0.3231 0.9542; neighbours 3 Mn at 1.93–2.26 Å, 3 Li at 2.05–2.12 Å
O ×1 at 0.6164 0.9912 0.1198; neighbours 3 Mn at 1.91–2.15 Å, 2 Li at 2.03–2.05 Å
O ×1 at 0.1346 0.6575 0.2925; neighbours 3 Mn at 1.89–2.16 Å, 3 Li at 2.08–2.12 Å
O ×1 at 0.8023 0.3372 0.4444; neighbours 2 Mn at 1.91 Å, 4 Li at 2.03–2.19 Å
O ×1 at 0.4783 0.9720 0.6283; neighbours 1 Mn at 1.78 Å, 5 Li at 1.98–2.09 Å
O ×1 at 0.1367 0.6517 0.7753; neighbours 3 Mn at 1.95–2.01 Å, 3 Li at 2.07–2.48 Å
O ×1 at 0.1314 0.6630 0.5557; neighbours 2 Mn at 1.91 Å, 4 Li at 2.03–2.18 Å
O ×1 at 0.7655 0.3424 0.7077; neighbours 3 Mn at 1.89–2.16 Å, 3 Li at 2.07–2.14 Å
O ×1 at 0.4919 0.0085 0.8770; neighbours 3 Mn at 1.91–2.19 Å, 3 Li at 2.07–2.29 Å
O ×1 at 0.2625 0.6763 0.0469; neighbours 3 Mn at 1.94–2.21 Å, 3 Li at 2.02–2.19 Å
O ×1 at 0.8139 0.3496 0.2248; neighbours 3 Mn at 1.95–2.01 Å, 3 Li at 2.08–2.45 Å
O ×1 at 0.4584 0.0283 0.3712; neighbours 1 Mn at 1.78 Å, 5 Li at 1.95–2.09 Å
Volume 206.8 Å³ per formula unit, formation energy -2.161 eV/atom

### Li7Mn5O12
Space group P2/m (No. 10), 24 atoms in the conventional cell
Cell: a = 5.131 Å, b = 8.419 Å, c = 5.170 Å, β = 112.84 °
Li ×1 at 0.5000 0.5000 0.5000; neighbours 6 O at 2.09–2.12 Å
Li ×1 at 0.5000 0.0000 0.0000; neighbours 6 O at 2.08 Å
Li ×1 at 0.0000 0.0000 0.5000; neighbours 6 O at 2.00–2.21 Å
Li ×2 at 0.5000 0.6686 0.0000; neighbours 6 O at 2.02–2.10 Å
Li ×2 at 0.5000 0.1604 0.5000; neighbours 6 O at 2.06–2.37 Å
Mn ×1 at 0.0000 0.5000 0.0000; neighbours 6 O at 1.94–2.18 Å
Mn ×2 at 0.0000 0.8352 0.0000; neighbours 6 O at 1.90–1.93 Å, 1 Mn at 2.78 Å
Mn ×2 at 0.0000 0.6702 0.5000; neighbours 6 O at 1.90–2.19 Å
O ×2 at 0.2316 0.5000 0.7250; neighbours 3 Mn at 1.94–2.18 Å, 3 Li at 2.10–2.12 Å
O ×2 at 0.2354 0.0000 0.2206; neighbours 2 Mn at 1.90 Å, 4 Li at 2.06–2.21 Å
O ×4 at 0.2358 0.6691 0.2255; neighbours 3 Mn at 1.92–2.19 Å, 3 Li at 2.09 Å
O ×4 at 0.2116 0.1730 0.7631; neighbours 2 Mn at 1.90–1.93 Å, 4 Li at 2.00–2.37 Å
Volume 205.8 Å³ per formula unit, formation energy -2.181 eV/atom

### LiMn4O8
Space group Cm (No. 8), 26 atoms in the conventional cell
Cell: a = 13.379 Å, b = 2.885 Å, c = 9.370 Å, β = 132.56 °
Li ×2 at 0.9085 0.0000 0.9312; neighbours 2 O at 1.93 Å
Mn ×2 at 0.6375 0.5000 0.8242; neighbours 6 O at 1.87–1.95 Å
Mn ×2 at 0.6174 0.0000 0.4775; neighbours 6 O at 1.86–1.95 Å
Mn ×2 at 0.3273 0.0000 0.5315; neighbours 6 O at 1.88–1.95 Å
Mn ×2 at 0.3077 0.5000 0.1865; neighbours 6 O at 1.87–1.96 Å
O ×2 at 0.7705 0.0000 0.9450; neighbours 1 Li at 1.94 Å, 3 Mn at 1.95 Å
O ×2 at 0.6196 0.5000 0.6086; neighbours 3 Mn at 1.87–1.88 Å
O ×2 at 0.6324 0.5000 0.3576; neighbours 3 Mn at 1.92 Å
O ×2 at 0.5172 0.0000 0.7333; neighbours 3 Mn at 1.88 Å
O ×2 at 0.4293 0.0000 0.2788; neighbours 3 Mn at 1.86–1.89 Å
O ×2 at 0.3148 0.5000 0.6593; neighbours 1 Li at 1.93 Å, 3 Mn at 1.95 Å
O ×2 at 0.3262 0.5000 0.4026; neighbours 3 Mn at 1.87 Å
O ×2 at 0.1784 0.0000 0.0638; neighbours 3 Mn at 1.92 Å
Volume 133.2 Å³ per formula unit, formation energy -1.919 eV/atom